Mixtures of solids and their lowest-energy products at 0 K (calculated, from a machine-learned potential)

WCl6 + BCl3: no products of lower energy found
WF6 + 2 Dy = W + 2 DyF3   −383 ± 4 kcal/mol